# Mixtures of solids and their lowest-energy products at 0 K (calculated)

CsCl + Ag: no products of lower energy found

BeI2 + NaI: no products of lower energy found

SbBr3 + 3 Li = Sb + 3 LiBr
Formation energies (kJ/mol): SbBr3 -251.1; Li 0.0; Sb 0.0; LiBr -344.7.
ΔE = 1×(0.0) + 3×(-344.7) − 1×(-251.1) − 3×(0.0) ≈ -783 ± 13 kJ/mol

* * *

2 FeS + 2 TiS2 = FeS2 + FeTi2S4   -0.39 ± 0.2 eV
3 Ag2S + 2 Dy = 6 Ag + Dy2S3   -11.06 ± 0.4 eV
B2O3 + Ho2O3 = 2 HoBO3   -1.71 ± 0.17 eV
3 H2S + 2 Lu = 3 H2 + Lu2S3   -9.97 ± 0.6 eV

* * *

Tl2Te + SrTe: no products of lower energy found
2 TlBr + Mg → 2 Tl + MgBr2   -1.88 ± 0.1 eV